Crystal structure (calculated, from a machine-learned potential, ±0.03 eV per atom)

RbCrClO3
Space group P2_1/c (No. 14), 24 atoms in the conventional cell
Cell: a = 7.818 Å, b = 7.566 Å, c = 7.967 Å, β = 90.48 °
Rb ×4; neighbours 8 O at 2.90–3.36 Å, 3 Cl at 3.39–3.51 Å
Cr ×4; neighbours 3 O at 1.61 Å, 1 Cl at 2.19 Å
Cl ×4; neighbours 1 Cr at 2.19 Å, 3 Rb at 3.39–3.51 Å
O ×4; neighbours 1 Cr at 1.61 Å, 2 Rb at 2.90–3.01 Å
O ×4; neighbours 1 Cr at 1.61 Å, 3 Rb at 2.91–3.03 Å
O ×4; neighbours 1 Cr at 1.61 Å, 3 Rb at 2.95–3.36 Å
Volume 117.8 Å³ per formula unit, formation energy -10.87 eV per formula unit